## Relaxed crystal structures (computed, machine-learned potential, ±0.03 eV/atom)

### Rb2Zn3P4O14
Space group P2_1 (No. 4), 46 atoms in the conventional cell
Cell: a = 7.169 Å, b = 7.203 Å, c = 13.170 Å, β = 92.05 °
Rb ×2; neighbours 9 O at 2.94–3.30 Å
Rb ×2; neighbours 9 O at 2.85–3.43 Å
Zn ×2; neighbours 4 O at 1.94–1.95 Å
Zn ×2; neighbours 4 O at 1.92–1.95 Å
Zn ×2; neighbours 4 O at 1.93 Å
P ×2; neighbours 4 O at 1.51–1.61 Å
P ×2; neighbours 4 O at 1.51–1.60 Å
P ×2; neighbours 4 O at 1.51–1.60 Å
P ×2; neighbours 4 O at 1.50–1.61 Å
O ×2; neighbours 1 P at 1.51 Å, 1 Zn at 1.94 Å, 2 Rb at 3.05–3.11 Å
O ×2; neighbours 1 P at 1.52 Å, 1 Zn at 1.94 Å, 1 Rb at 2.93 Å
O ×2; neighbours 2 P at 1.60 Å, 1 Rb at 3.04 Å
O ×2; neighbours 1 P at 1.52 Å, 1 Zn at 1.95 Å, 2 Rb at 3.11–3.17 Å
O ×2; neighbours 1 P at 1.51 Å, 1 Zn at 1.94 Å, 2 Rb at 3.02–3.30 Å
O ×2; neighbours 1 P at 1.50 Å, 1 Zn at 1.95 Å, 1 Rb at 3.01 Å
O ×2; neighbours 1 P at 1.52 Å, 1 Zn at 1.95 Å, 2 Rb at 3.05–3.24 Å
O ×2; neighbours 1 P at 1.51 Å, 1 Zn at 1.94 Å, 1 Rb at 3.04 Å
O ×2; neighbours 1 P at 1.51 Å, 1 Zn at 1.93 Å, 1 Rb at 2.94 Å
O ×2; neighbours 1 P at 1.51 Å, 1 Zn at 1.95 Å, 1 Rb at 2.95 Å
O ×2; neighbours 2 P at 1.60 Å, 1 Rb at 3.25 Å
O ×2; neighbours 1 P at 1.52 Å, 1 Zn at 1.94 Å, 1 Rb at 2.85 Å
O ×2; neighbours 1 P at 1.51 Å, 1 Zn at 1.93 Å, 1 Rb at 2.95 Å
O ×2; neighbours 1 P at 1.51 Å, 1 Zn at 1.92 Å, 1 Rb at 3.43 Å
Volume 339.9 Å³ per formula unit, formation energy -2.451 eV/atom

---

### Re2P2O11
Space group Pnma (No. 62), 60 atoms in the conventional cell
Cell: a = 15.273 Å, b = 6.313 Å, c = 7.786 Å
Re ×4; neighbours 6 O at 1.67–2.03 Å
Re ×4; neighbours 6 O at 1.67–2.06 Å
P ×4; neighbours 4 O at 1.52 Å
P ×4; neighbours 4 O at 1.52 Å
O ×4; neighbours 1 P at 1.52 Å, 1 Re at 1.96 Å
O ×4; neighbours 2 Re at 1.84 Å
O ×4; neighbours 1 Re at 1.67 Å
O ×8; neighbours 1 P at 1.52 Å, 1 Re at 1.96 Å
O ×4; neighbours 1 P at 1.52 Å, 1 Re at 1.96 Å
O ×4; neighbours 1 P at 1.53 Å, 1 Re at 2.03 Å
O ×8; neighbours 1 P at 1.53 Å, 1 Re at 1.96 Å
O ×4; neighbours 1 P at 1.52 Å, 1 Re at 2.06 Å
O ×4; neighbours 1 Re at 1.67 Å
Volume 187.7 Å³ per formula unit, formation energy -1.955 eV/atom

---

### ReSi2P3O15
Space group P-1 (No. 2), 42 atoms in the conventional cell
Cell: a = 7.839 Å, b = 7.839 Å, c = 10.829 Å, α = 73.02 °, β = 85.30 °, γ = 60.12 °
Re ×2; neighbours 6 O at 1.69–2.08 Å
Si ×2; neighbours 6 O at 1.73–1.79 Å
Si ×2; neighbours 4 O at 1.58–1.62 Å
P ×2; neighbours 4 O at 1.50–1.57 Å
P ×2; neighbours 4 O at 1.49–1.56 Å
P ×2; neighbours 4 O at 1.50–1.57 Å
O ×1; neighbours 2 Re at 1.85 Å
O ×1; neighbours 2 Si at 1.58 Å
O ×2; neighbours 1 P at 1.50 Å, 1 Re at 2.08 Å
O ×2; neighbours 1 P at 1.57 Å, 1 Si at 1.61 Å
O ×2; neighbours 1 P at 1.50 Å, 1 Re at 2.07 Å
O ×2; neighbours 1 P at 1.52 Å, 1 Si at 1.79 Å
O ×2; neighbours 1 P at 1.53 Å, 1 Si at 1.77 Å
O ×2; neighbours 1 P at 1.50 Å, 1 Si at 1.73 Å
O ×2; neighbours 1 P at 1.56 Å, 1 Si at 1.62 Å
O ×2; neighbours 1 Re at 1.69 Å
O ×2; neighbours 1 P at 1.52 Å, 1 Re at 1.96 Å
O ×2; neighbours 1 P at 1.53 Å, 1 Si at 1.78 Å
O ×2; neighbours 1 P at 1.49 Å, 1 Si at 1.74 Å
O ×2; neighbours 1 P at 1.50 Å, 1 Si at 1.73 Å
O ×2; neighbours 1 Re at 1.69 Å
O ×2; neighbours 1 P at 1.57 Å, 1 Si at 1.61 Å
Volume 275.1 Å³ per formula unit, formation energy -2.444 eV/atom